# Crystal structures (computed, ±1.2 kcal/mol per atom)

Cs3H2SbS4O
Space group P2_1/c (No. 14), 44 atoms in the conventional cell
Cell: a = 9.761 Å, b = 9.829 Å, c = 15.870 Å, β = 126.78 °
Cs ×4 at 0.8983 0.3649 0.7954; neighbours 2 O at 3.36–3.84 Å, 7 S at 3.44–3.71 Å
Cs ×4 at 0.7148 0.0749 0.9573; neighbours 1 O at 3.31 Å, 7 S at 3.55–3.79 Å
Cs ×4 at 0.4260 0.0864 0.5755; neighbours 2 O at 3.20–3.23 Å, 5 S at 3.40–3.78 Å
Sb ×4 at 0.2489 0.2904 0.7225; neighbours 4 S at 2.32 Å
H ×4 at 0.8644 0.1548 0.5907; neighbours 1 O at 0.98 Å
H ×4 at 0.8132 0.0984 0.6597; neighbours 1 O at 0.98 Å
S ×4 at 0.9300 0.6650 0.9317; neighbours 1 Sb at 2.33 Å, 4 Cs at 3.49–3.79 Å
S ×4 at 0.8800 0.0017 0.8047; neighbours 1 Sb at 2.33 Å, 5 Cs at 3.55–3.78 Å
S ×4 at 0.5122 0.3277 0.7549; neighbours 1 Sb at 2.33 Å, 5 Cs at 3.40–3.64 Å
S ×4 at 0.2835 0.1794 0.8634; neighbours 1 Sb at 2.32 Å, 5 Cs at 3.60–3.78 Å
O ×4 at 0.7693 0.1511 0.5958; neighbours 2 H at 0.98 Å, 5 Cs at 3.20–3.84 Å
Volume 304.9 Å³ per formula unit, formation energy -287 kcal/mol

---

CsVH24S2O20
Space group Pa-3 (No. 205), 192 atoms in the conventional cell
Cell: a = 12.332 Å
Cs ×4 at 0.0000 0.0000 0.5000; neighbours 12 O at 3.29–3.49 Å
V ×4 at 0.5000 0.5000 0.0000; neighbours 6 O at 1.99 Å
H ×24 at 0.2199 0.5095 0.2296; neighbours 1 O at 0.98 Å
H ×24 at 0.1822 0.6276 0.2201; neighbours 1 O at 0.97 Å
H ×24 at 0.4770 0.7094 0.9383; neighbours 1 O at 1.00 Å
H ×24 at 0.5256 0.7056 0.0606; neighbours 1 O at 0.98 Å
S ×8 at 0.1731 0.8269 0.3269; neighbours 4 O at 1.47 Å
O ×8 at 0.2423 0.7577 0.2577; neighbours 1 S at 1.48 Å
O ×24 at 0.0635 0.7797 0.3344; neighbours 1 S at 1.47 Å, 1 Cs at 3.49 Å
O ×24 at 0.1577 0.5534 0.2083; neighbours 2 H at 0.97 Å, 1 Cs at 3.29 Å
O ×24 at 0.5013 0.6614 0.9987; neighbours 2 H at 0.98 Å, 1 V at 1.99 Å
Volume 468.9 Å³ per formula unit, formation energy -1488 kcal/mol
Same arrangement of atoms: RbVH24S2O20, KVH24S2O20, CsRuH24S2O20, CsFeH24S2O20

---

Cs2ZnH12S2O14
Space group P2_1/c (No. 14), 62 atoms in the conventional cell
Cell: a = 6.316 Å, b = 12.693 Å, c = 9.250 Å, β = 106.81 °
Cs ×4 at 0.1460 0.3546 0.3713; neighbours 12 O at 3.02–4.06 Å
Zn ×2 at 0.5000 0.0000 0.5000; neighbours 6 O at 2.05–2.12 Å
H ×4 at 0.8378 0.0591 0.4049; neighbours 1 O at 0.98 Å
H ×4 at 0.1866 0.8608 0.4753; neighbours 1 O at 0.98 Å
H ×4 at 0.5735 0.4043 0.2768; neighbours 1 O at 0.98 Å
H ×4 at 0.5861 0.6300 0.2360; neighbours 1 O at 0.98 Å
H ×4 at 0.1832 0.0993 0.2903; neighbours 1 O at 0.98 Å
H ×4 at 0.5151 0.3172 0.1528; neighbours 1 O at 0.98 Å
S ×4 at 0.2394 0.6444 0.3958; neighbours 4 O at 1.47 Å
O ×4 at 0.7978 0.0642 0.4991; neighbours 2 H at 0.98 Å, 1 Zn at 2.05 Å, 1 Cs at 3.66 Å
O ×4 at 0.7027 0.4218 0.4680; neighbours 1 S at 1.47 Å, 3 Cs at 3.22–3.47 Å
O ×4 at 0.5120 0.8912 0.3281; neighbours 2 H at 0.98 Å, 1 Zn at 2.12 Å, 2 Cs at 3.25–4.06 Å
O ×4 at 0.1091 0.7362 0.4175; neighbours 1 S at 1.47 Å, 2 Cs at 3.08 Å
O ×4 at 0.4421 0.6811 0.3611; neighbours 1 S at 1.48 Å, 1 Cs at 3.06 Å
O ×4 at 0.3399 0.1133 0.3404; neighbours 2 H at 0.98 Å, 1 Zn at 2.10 Å, 1 Cs at 3.34 Å
O ×4 at 0.8967 0.0815 0.2325; neighbours 1 S at 1.48 Å, 2 Cs at 3.02–3.87 Å
Volume 355.0 Å³ per formula unit, formation energy -1066 kcal/mol

---

CsH4SbO5
Space group P-1 (No. 2), 22 atoms in the conventional cell
Cell: a = 6.432 Å, b = 6.495 Å, c = 7.445 Å, α = 91.19 °, β = 109.28 °, γ = 112.29 °
Cs ×2 at 0.8311 0.9804 0.7141; neighbours 12 O at 3.02–3.74 Å
Sb ×2 at 0.5389 0.3648 0.8564; neighbours 6 O at 1.95–2.01 Å
H ×2 at 0.2684 0.5402 0.6890; neighbours 1 O at 0.97 Å
H ×2 at 0.9179 0.3841 0.1239; neighbours 1 O at 0.98 Å
H ×2 at 0.7197 0.4751 0.6020; neighbours 1 O at 0.98 Å
H ×2 at 0.3382 0.9458 0.8085; neighbours 1 O at 0.98 Å
O ×2 at 0.3148 0.3255 0.9954; neighbours 2 Sb at 1.98 Å, 2 Cs at 3.05–3.10 Å
O ×2 at 0.3308 0.4521 0.6330; neighbours 1 H at 0.97 Å, 1 Sb at 2.01 Å, 3 Cs at 3.37–3.74 Å
O ×2 at 0.7532 0.2679 0.0617; neighbours 1 H at 0.98 Å, 1 Sb at 1.98 Å, 2 Cs at 3.44–3.60 Å
O ×2 at 0.7776 0.4378 0.7309; neighbours 1 H at 0.98 Å, 1 Sb at 1.97 Å, 2 Cs at 3.12–3.42 Å
O ×2 at 0.3660 0.0540 0.7197; neighbours 1 H at 0.98 Å, 1 Sb at 1.95 Å, 3 Cs at 3.02–3.27 Å
Volume 133.9 Å³ per formula unit, formation energy -375 kcal/mol

---

CsHSeO4
Space group P2_1/c (No. 14), 28 atoms in the conventional cell
Cell: a = 7.908 Å, b = 8.407 Å, c = 7.679 Å, β = 111.58 °
Cs ×4 at 0.2932 0.3708 0.7914; neighbours 12 O at 3.06–4.04 Å
H ×4 at 0.1034 0.7066 0.5329; neighbours 1 O at 1.00 Å
Se ×4 at 0.2421 0.8759 0.7736; neighbours 4 O at 1.61–1.73 Å
O ×4 at 0.0597 0.7938 0.5951; neighbours 1 H at 1.00 Å, 1 Se at 1.73 Å, 3 Cs at 3.28–4.03 Å
O ×4 at 0.1444 0.5613 0.4146; neighbours 1 Se at 1.63 Å, 3 Cs at 3.13–4.04 Å
O ×4 at 0.3227 0.4802 0.1891; neighbours 1 Se at 1.61 Å, 3 Cs at 3.09–3.24 Å
O ×4 at 0.3861 0.7660 0.3602; neighbours 1 Se at 1.61 Å, 3 Cs at 3.06–3.36 Å
Volume 118.7 Å³ per formula unit, formation energy -211 kcal/mol

---

Cs3HSe2O8
Space group Cc (No. 9), 56 atoms in the conventional cell
Cell: a = 15.844 Å, b = 6.312 Å, c = 10.856 Å, β = 102.39 °
Cs ×4 at 0.5036 0.2510 0.2488; neighbours 10 O at 2.97–3.42 Å
Cs ×4 at 0.8065 0.7307 0.8472; neighbours 10 O at 3.01–3.62 Å
Cs ×4 at 0.6919 0.7715 0.1508; neighbours 10 O at 3.04–3.64 Å
H ×4 at 0.9986 0.0421 0.0118; neighbours 1 O at 1.03 Å
Se ×4 at 0.8803 0.2233 0.0341; neighbours 4 O at 1.61–1.73 Å
Se ×4 at 0.6146 0.2810 0.9627; neighbours 4 O at 1.63–1.67 Å
O ×4 at 0.8448 0.0197 0.0984; neighbours 1 Se at 1.62 Å, 4 Cs at 3.04–3.29 Å
O ×4 at 0.6566 0.4791 0.8992; neighbours 1 Se at 1.64 Å, 4 Cs at 3.01–3.28 Å
O ×4 at 0.9905 0.1829 0.0559; neighbours 1 H at 1.03 Å, 1 Se at 1.73 Å, 3 Cs at 3.18–3.42 Å
O ×4 at 0.5096 0.3316 0.9461; neighbours 1 Se at 1.67 Å, 3 Cs at 3.23–3.38 Å
O ×4 at 0.8454 0.2330 0.8824; neighbours 1 Se at 1.62 Å, 4 Cs at 3.10–3.24 Å
O ×4 at 0.6563 0.2674 0.1142; neighbours 1 Se at 1.64 Å, 4 Cs at 3.08–3.24 Å
O ×4 at 0.8716 0.4446 0.1049; neighbours 1 Se at 1.61 Å, 4 Cs at 3.03–3.64 Å
O ×4 at 0.6280 0.0582 0.8931; neighbours 1 Se at 1.63 Å, 4 Cs at 2.97–3.62 Å
Volume 265.1 Å³ per formula unit, formation energy -484 kcal/mol